Ternary selenides from In2Se3 and selenides of the alkali metals (computed, ±12 kJ/mol)

- Li: reaction Li2Se + In2Se3 → 2 LiInSe2, reaction energy per formula unit formed -30 kJ/mol
- Na: reaction Na2Se + In2Se3 → 2 NaInSe2, reaction energy per formula unit formed -38 kJ/mol
- K: reaction K2Se + In2Se3 → 2 KInSe2, reaction energy per formula unit formed -72 kJ/mol
- Rb: reaction Rb2Se + In2Se3 → 2 RbInSe2, reaction energy per formula unit formed -85 kJ/mol
- Cs: reaction Cs2Se + In2Se3 → 2 CsInSe2, reaction energy per formula unit formed -96 kJ/mol